Crystal structures of SrS (computed, ±7 meV/atom)

1) Fm-3m, 53.8 Å³ per formula unit, energy above the lowest 0 meV/atom
   Sr: 6 S at 3.00 Å
   S: 6 Sr at 3.00 Å
2) Pm-3m, 47.4 Å³ per formula unit, energy above the lowest 294 meV/atom
   Sr: 8 S at 3.13 Å
   S: 8 Sr at 3.13 Å

Crystal structures of SrS2O10 (±8 kJ/mol)

A) P3_221, 178.7 Å³ per formula unit, energy above the lowest 0.0 kJ/mol; a = 6.435 Å, c = 14.953 Å
   Sr: 8 O at 2.51–3.19 Å
   S: 3 O at 1.45 Å, 1 S at 2.14 Å
   O: 0 to 1 S at 1.45 Å, 0 to 1 Sr at 2.51–3.19 Å, 0 to 1 O at 1.20 Å

B) P3_2, 179.5 Å³ per formula unit, energy above the lowest 5.7 kJ/mol; a = 12.772 Å, c = 15.242 Å
   Sr: 6 to 10 O at 2.49–3.34 Å
   S: 3 O at 1.45 Å, 1 S at 2.14 Å
   O: 0 to 1 S at 1.45 Å, 0 to 1 Sr at 2.49–3.34 Å, 0 to 1 O at 1.20 Å

Crystal structures of SrSO4 (±0.9 kcal/mol)

a) Pnma, 75.3 Å³ per formula unit, energy above the lowest 0.0 kcal/mol; a = 8.301 Å, b = 5.311 Å, c = 6.833 Å
   Sr (0.683, 0.750, 0.343): 12 O at 2.51–3.25 Å
   S (0.937, 0.250, 0.316): 4 O at 1.46–1.48 Å
   O (0.079, 0.976, 0.811): 1 S at 1.48 Å, 3 Sr at 2.63–2.79 Å
   O (0.594, 0.250, 0.090): 1 S at 1.46 Å, 3 Sr at 2.51–3.25 Å
   O (0.304, 0.250, 0.042): 1 S at 1.47 Å, 3 Sr at 2.63–2.95 Å

b) F-43m, 88.7 Å³ per formula unit, energy above the lowest 36.2 kcal/mol; a = 7.080 Å
   Sr (0.000, 0.500, 0.000): 12 O at 2.95 Å
   S (0.500, 0.500, 0.000): 4 O at 1.47 Å
   O (0.620, 0.880, 0.380): 1 S at 1.47 Å, 3 Sr at 2.95 Å

c) Pnma, 82.4 Å³ per formula unit, energy above the lowest 6.2 kcal/mol; a = 13.886 Å, b = 5.163 Å, c = 4.596 Å
   Sr (0.596, 0.750, 0.218): 9 O at 2.44–2.81 Å
   S (0.867, 0.750, 0.151): 4 O at 1.45–1.49 Å
   O (0.133, 0.250, 0.169): 1 S at 1.47 Å, 2 Sr at 2.68 Å
   O (0.730, 0.250, 0.771): 1 S at 1.45 Å, 1 Sr at 2.44 Å
   O (0.922, 0.982, 0.247): 1 S at 1.49 Å, 3 Sr at 2.58–2.81 Å